Crystal structures (computed, machine-learned potential, ±0.03 eV/atom)

### MgMo2W2Te2Se4S2
Space group P1 (No. 1), 13 atoms in the conventional cell
Cell: a = 3.297 Å, b = 3.297 Å, c = 38.723 Å, α = 89.28 °, β = 88.16 °, γ = 60.00 °
Mg ×1 at 0.5517 0.2189 0.7972; neighbours 1 S at 2.74 Å, 1 Te at 3.11 Å
Te ×1 at 0.4884 0.2241 0.9751; neighbours 3 Mo at 2.68 Å, 6 Te at 3.30 Å
Te ×1 at 0.5278 0.2187 0.8775; neighbours 3 Mo at 2.68 Å, 1 Mg at 3.11 Å, 6 Te at 3.30 Å
Mo ×1 at 0.8415 0.5548 0.9263; neighbours 6 Te at 2.68 Å, 6 Mo at 3.30 Å
Mo ×1 at 0.6525 0.2038 0.5258; neighbours 6 Se at 2.52 Å
W ×1 at 0.2576 0.8799 0.6872; neighbours 6 S at 2.43 Å
W ×1 at 0.3979 0.8581 0.3587; neighbours 6 Se at 2.53 Å
Se ×1 at 0.7487 0.1891 0.3157; neighbours 3 W at 2.53 Å
Se ×1 at 0.3018 0.8728 0.5686; neighbours 3 Mo at 2.52 Å
Se ×1 at 0.3366 0.8680 0.4830; neighbours 3 Mo at 2.52 Å
Se ×1 at 0.7137 0.1939 0.4018; neighbours 3 W at 2.53 Å
S ×1 at 0.6067 0.2110 0.6481; neighbours 3 W at 2.43 Å
S ×1 at 0.5751 0.2153 0.7265; neighbours 3 W at 2.44 Å, 1 Mg at 2.74 Å
Volume 364.3 Å³ per formula unit, formation energy -0.534 eV/atom

---

### MgMo2W2Te4Se2S2
Space group P1 (No. 1), 13 atoms in the conventional cell
Cell: a = 3.357 Å, b = 3.357 Å, c = 39.216 Å, α = 89.03 °, β = 88.21 °, γ = 60.01 °
Mg ×1 at 0.0196 0.5384 0.5511; neighbours 1 S at 2.70 Å, 1 Te at 3.13 Å
Te ×1 at 0.4303 0.8787 0.3240; neighbours 3 Mo at 2.69 Å
Te ×1 at 0.9461 0.5378 0.7264; neighbours 3 W at 2.69 Å
Te ×1 at 0.4638 0.8808 0.2290; neighbours 3 Mo at 2.69 Å
Te ×1 at 0.9799 0.5398 0.6311; neighbours 3 W at 2.69 Å, 1 Mg at 3.13 Å
Mo ×1 at 0.5020 0.8853 0.1040; neighbours 6 Se at 2.54 Å
Mo ×1 at 0.1137 0.5464 0.2765; neighbours 6 Te at 2.69 Å, 6 Mo at 3.36 Å
W ×1 at 0.3944 0.8703 0.4440; neighbours 6 S at 2.45 Å
W ×1 at 0.6297 0.2054 0.6787; neighbours 6 Te at 2.69 Å, 6 W at 3.36 Å
Se ×1 at 0.1834 0.5528 0.0622; neighbours 3 Mo at 2.54 Å
Se ×1 at 0.1540 0.5510 0.1458; neighbours 3 Mo at 2.54 Å
S ×1 at 0.0747 0.5377 0.4059; neighbours 3 W at 2.45 Å
S ×1 at 0.0476 0.5362 0.4821; neighbours 3 W at 2.45 Å, 1 Mg at 2.70 Å
Volume 382.5 Å³ per formula unit, formation energy -0.398 eV/atom

---

### MgMo2W2Te4Se2S2
Space group P1 (No. 1), 13 atoms in the conventional cell
Cell: a = 3.355 Å, b = 3.355 Å, c = 39.792 Å, α = 90.64 °, β = 91.02 °, γ = 120.00 °
Mg ×1 at 0.4515 0.2347 0.8123; neighbours 1 Se at 2.90 Å, 1 Te at 3.06 Å
Te ×1 at 0.3841 0.1748 0.6415; neighbours 3 Mo at 2.69 Å
Te ×1 at 0.2630 0.0742 0.3131; neighbours 3 W at 2.69 Å
Te ×1 at 0.4189 0.2046 0.7352; neighbours 3 Mo at 2.68 Å, 1 Mg at 3.06 Å
Te ×1 at 0.2977 0.1039 0.4071; neighbours 3 W at 2.69 Å
Mo ×1 at 0.3357 0.1348 0.5244; neighbours 6 S at 2.45 Å
Mo ×1 at 0.7348 0.8564 0.6885; neighbours 6 Te at 2.68 Å, 6 Mo at 3.35 Å
W ×1 at 0.1652 0.6117 0.9267; neighbours 6 Se at 2.54 Å
W ×1 at 0.6137 0.7557 0.3601; neighbours 6 Te at 2.69 Å, 6 W at 3.35 Å
Se ×1 at 0.5138 0.2915 0.9679; neighbours 3 W at 2.54 Å
Se ×1 at 0.4832 0.2652 0.8852; neighbours 3 W at 2.54 Å, 1 Mg at 2.90 Å
S ×1 at 0.6830 0.8134 0.5621; neighbours 3 Mo at 2.45 Å
S ×1 at 0.6552 0.7896 0.4867; neighbours 3 Mo at 2.45 Å
Volume 387.7 Å³ per formula unit, formation energy -0.383 eV/atom

---

### MgMo3WTe4Se2S2
Space group P1 (No. 1), 13 atoms in the conventional cell
Cell: a = 3.357 Å, b = 3.357 Å, c = 29.310 Å, α = 86.74 °, β = 89.98 °, γ = 60.00 °
Mg ×1 at 0.9030 0.6103 0.8826; neighbours 1 Se at 2.82 Å, 1 Te at 3.11 Å
Te ×1 at 0.7198 0.9771 0.3296; neighbours 3 Mo at 2.69 Å
Te ×1 at 0.8649 0.6771 0.7763; neighbours 3 W at 2.69 Å, 1 Mg at 3.11 Å
Te ×1 at 0.6780 0.0615 0.2022; neighbours 3 Mo at 2.69 Å
Te ×1 at 0.8231 0.7613 0.6485; neighbours 3 W at 2.70 Å
Mo ×1 at 0.6206 0.1757 0.0350; neighbours 6 Se at 2.54 Å
Mo ×1 at 0.7749 0.8622 0.4892; neighbours 6 S at 2.45 Å
Mo ×1 at 0.0322 0.3527 0.2659; neighbours 6 Te at 2.69 Å, 6 Mo at 3.36 Å
W ×1 at 0.1774 0.0525 0.7125; neighbours 6 Te at 2.69 Å, 6 W at 3.36 Å
Se ×1 at 0.9355 0.5461 0.9790; neighbours 3 Mo at 2.54 Å, 1 Mg at 2.82 Å
Se ×1 at 0.9724 0.4720 0.0911; neighbours 3 Mo at 2.54 Å
S ×1 at 0.0915 0.2295 0.4380; neighbours 3 Mo at 2.45 Å
S ×1 at 0.1250 0.1617 0.5404; neighbours 3 Mo at 2.45 Å
Volume 285.5 Å³ per formula unit, formation energy -0.435 eV/atom

---

### MgMo2W2Te2Se4S2
Space group R3m (No. 160), 39 atoms in the conventional cell
Cell: a = 3.294 Å, c = 86.536 Å
Mg ×3 at 0.0000 0.0000 0.4859; neighbours 1 Se at 2.84 Å, 1 Te at 3.09 Å
Te ×3 at 0.0000 0.0000 0.5216; neighbours 3 Mo at 2.68 Å, 1 Mg at 3.09 Å, 6 Te at 3.29 Å
Te ×3 at 0.0000 0.0000 0.5652; neighbours 3 Mo at 2.68 Å, 6 Te at 3.29 Å
Mo ×3 at 0.0000 0.0000 0.7672; neighbours 6 Se at 2.52 Å
Mo ×3 at 0.6667 0.3333 0.5434; neighbours 6 Te at 2.68 Å, 6 Mo at 3.29 Å
W ×3 at 0.0000 0.0000 0.6201; neighbours 6 S at 2.44 Å
W ×3 at 0.6667 0.3333 0.6926; neighbours 6 Se at 2.53 Å
Se ×3 at 0.0000 0.0000 0.6733; neighbours 3 W at 2.53 Å
Se ×3 at 0.0000 0.0000 0.4531; neighbours 3 Mo at 2.53 Å, 1 Mg at 2.84 Å
Se ×3 at 0.6667 0.3333 0.7480; neighbours 3 Mo at 2.52 Å
Se ×3 at 0.0000 0.0000 0.7118; neighbours 3 W at 2.53 Å
S ×3 at 0.6667 0.3333 0.6377; neighbours 3 W at 2.44 Å
S ×3 at 0.6667 0.3333 0.6025; neighbours 3 W at 2.44 Å
Volume 271.0 Å³ per formula unit, formation energy -0.553 eV/atom

---

### MgMo2W2Te2Se4S2
Space group Cm (No. 8), 26 atoms in the conventional cell
Cell: a = 5.716 Å, b = 3.300 Å, c = 38.853 Å, β = 93.94 °
Mg ×2 at 0.5126 0.0000 0.4351; neighbours 1 S at 2.71 Å, 1 Se at 2.90 Å
Te ×2 at 0.2465 0.5000 0.9435; neighbours 3 Mo at 2.68 Å, 6 Te at 3.30 Å
Te ×2 at 0.2012 0.5000 0.8463; neighbours 3 Mo at 2.68 Å, 6 Te at 3.30 Å
Mo ×2 at 0.8905 0.5000 0.8949; neighbours 6 Te at 2.68 Å, 6 Mo at 3.30 Å
Mo ×2 at 0.1440 0.5000 0.7190; neighbours 6 Se at 2.52 Å
W ×2 at 0.7358 0.5000 0.5528; neighbours 6 Se at 2.53 Å
W ×2 at 0.7932 0.0000 0.3258; neighbours 6 S at 2.43 Å
Se ×2 at 0.7908 0.5000 0.6763; neighbours 3 Mo at 2.52 Å
Se ×2 at 0.0892 0.5000 0.5958; neighbours 3 W at 2.53 Å
Se ×2 at 0.5491 0.0000 0.5098; neighbours 3 W at 2.53 Å, 1 Mg at 2.90 Å
Se ×2 at 0.8306 0.5000 0.7619; neighbours 3 Mo at 2.53 Å
S ×2 at 0.4416 0.0000 0.2869; neighbours 3 W at 2.43 Å
S ×2 at 0.4781 0.0000 0.3650; neighbours 3 W at 2.44 Å, 1 Mg at 2.71 Å
Volume 365.5 Å³ per formula unit, formation energy -0.535 eV/atom

---

### MgMo2W2Te4Se2S2
Space group P1 (No. 1), 13 atoms in the conventional cell
Cell: a = 3.356 Å, b = 3.356 Å, c = 40.618 Å, α = 90.04 °, β = 92.27 °, γ = 119.98 °
Mg ×1 at 0.5287 0.1544 0.6138; neighbours 1 S at 2.72 Å, 1 Te at 3.09 Å
Te ×1 at 0.5839 0.1841 0.6900; neighbours 3 Mo at 2.69 Å, 1 Mg at 3.09 Å
Te ×1 at 0.6643 0.7268 0.3020; neighbours 3 W at 2.69 Å
Te ×1 at 0.6432 0.2144 0.7819; neighbours 3 Mo at 2.69 Å
Te ×1 at 0.7236 0.7570 0.3941; neighbours 3 W at 2.69 Å
Mo ×1 at 0.7235 0.2568 0.9028; neighbours 6 Se at 2.54 Å
Mo ×1 at 0.2801 0.5326 0.7359; neighbours 6 Te at 2.69 Å, 6 Mo at 3.36 Å
W ×1 at 0.7929 0.7852 0.5100; neighbours 6 S at 2.45 Å
W ×1 at 0.3605 0.0753 0.3480; neighbours 6 Te at 2.69 Å, 6 W at 3.36 Å
Se ×1 at 0.4162 0.6035 0.9431; neighbours 3 Mo at 2.54 Å
Se ×1 at 0.3641 0.5768 0.8623; neighbours 3 Mo at 2.54 Å
S ×1 at 0.4832 0.1306 0.5469; neighbours 3 W at 2.45 Å, 1 Mg at 2.72 Å
S ×1 at 0.4358 0.1064 0.4732; neighbours 3 W at 2.45 Å
Volume 395.8 Å³ per formula unit, formation energy -0.401 eV/atom

---

### MgMo2W2Te2Se4S2
Space group R3m (No. 160), 39 atoms in the conventional cell
Cell: a = 3.296 Å, c = 86.603 Å
Mg ×3 at 0.3333 0.6667 0.5585; neighbours 1 Se at 2.92 Å, 1 Te at 3.08 Å
Te ×3 at 0.3333 0.6667 0.5942; neighbours 3 Mo at 2.68 Å, 1 Mg at 3.08 Å, 6 Te at 3.30 Å
Te ×3 at 0.6667 0.3333 0.3044; neighbours 3 Mo at 2.68 Å, 6 Te at 3.30 Å
Mo ×3 at 0.3333 0.6667 0.2826; neighbours 6 Te at 2.68 Å, 6 Mo at 3.30 Å
Mo ×3 at 0.6667 0.3333 0.3588; neighbours 6 S at 2.43 Å
W ×3 at 0.3333 0.6667 0.4308; neighbours 6 Se at 2.53 Å
W ×3 at 0.6667 0.3333 0.5056; neighbours 6 Se at 2.53 Å
Se ×3 at 0.3333 0.6667 0.5249; neighbours 3 W at 2.53 Å, 1 Mg at 2.92 Å
Se ×3 at 0.6667 0.3333 0.4116; neighbours 3 W at 2.53 Å
Se ×3 at 0.6667 0.3333 0.4500; neighbours 3 W at 2.53 Å
Se ×3 at 0.3333 0.6667 0.4864; neighbours 3 W at 2.53 Å
S ×3 at 0.3333 0.6667 0.3763; neighbours 3 Mo at 2.43 Å
S ×3 at 0.3333 0.6667 0.3413; neighbours 3 Mo at 2.43 Å
Volume 271.6 Å³ per formula unit, formation energy -0.536 eV/atom